Crystal structures (calculated, from a machine-learned potential, ±5 kJ/mol per atom)

### MgLaCrWO6
Space group Pc (No. 7), 20 atoms in the conventional cell
Cell: a = 5.321 Å, b = 5.534 Å, c = 9.257 Å, β = 124.22 °
La ×2 at 0.7642 0.2945 0.7542; neighbours 12 O at 2.37–3.38 Å
Mg ×2 at 0.2446 0.7985 0.7649; neighbours 5 O at 2.11–2.28 Å
Cr ×2 at 0.0006 0.2542 0.4997; neighbours 6 O at 1.93–2.05 Å
W ×2 at 0.5015 0.2391 0.0019; neighbours 6 O at 1.95–2.09 Å
O ×2 at 0.3225 0.8008 0.2455; neighbours 1 Cr at 1.95 Å, 1 W at 2.01 Å, 1 Mg at 2.28 Å, 2 La at 2.37–3.06 Å
O ×2 at 0.1512 0.0100 0.9327; neighbours 1 Cr at 1.93 Å, 1 W at 2.04 Å, 1 Mg at 2.21 Å, 2 La at 2.37–3.38 Å
O ×2 at 0.7492 0.0444 0.5393; neighbours 1 W at 1.95 Å, 1 Cr at 1.96 Å, 2 La at 2.39–3.28 Å
O ×2 at 0.2613 0.5497 0.9456; neighbours 1 W at 2.03 Å, 1 Cr at 2.03 Å, 1 Mg at 2.13 Å, 2 La at 2.62–2.73 Å
O ×2 at 0.8869 0.5647 0.5666; neighbours 1 Cr at 2.03 Å, 1 W at 2.09 Å, 1 Mg at 2.18 Å, 2 La at 2.64–2.70 Å
O ×2 at 0.6181 0.2730 0.2495; neighbours 1 W at 2.02 Å, 1 Cr at 2.05 Å, 1 Mg at 2.11 Å, 2 La at 2.51–3.23 Å
Volume 112.7 Å³ per formula unit, formation energy -2546 kJ/mol

---

### Li2AgTl
Space group F-43m (No. 216), 16 atoms in the conventional cell
Cell: a = 6.565 Å
Li ×4 at 0.5000 0.5000 0.5000; neighbours 4 Li at 2.84 Å, 4 Tl at 2.84 Å, 6 Ag at 3.28 Å
Li ×4 at 0.2500 0.2500 0.2500; neighbours 4 Li at 2.84 Å, 4 Ag at 2.84 Å, 6 Tl at 3.28 Å
Tl ×4 at 0.2500 0.7500 0.2500; neighbours 4 Ag at 2.84 Å, 10 Li at 2.84–3.28 Å
Ag ×4 at 0.5000 0.5000 0.0000; neighbours 10 Li at 2.84–3.28 Å, 4 Tl at 2.84 Å
Volume 70.8 Å³ per formula unit, formation energy -89 kJ/mol
Same arrangement of atoms: Sc2MnSi, MnNi2Sb, VFe2Al, ReCoGe2


Crystal structures (±1.2 kcal/mol per atom)

LiCr2P5O15
Space group Pc (No. 7), 46 atoms in the conventional cell
Cell: a = 5.325 Å, b = 8.586 Å, c = 13.391 Å, β = 108.21 °
Li ×2 at 0.1724 0.4969 0.5645; neighbours 4 O at 1.90–1.95 Å
Cr ×2 at 0.9078 0.2047 0.0492; neighbours 5 O at 2.03–2.17 Å
Cr ×2 at 0.0750 0.2022 0.4440; neighbours 5 O at 2.03–2.26 Å
P ×2 at 0.3088 0.6754 0.4082; neighbours 4 O at 1.47–1.60 Å
P ×2 at 0.4564 0.9862 0.3571; neighbours 4 O at 1.48–1.58 Å
P ×2 at 0.9925 0.4502 0.2500; neighbours 4 O at 1.47–1.60 Å
P ×2 at 0.5310 0.9849 0.1373; neighbours 4 O at 1.48–1.58 Å
P ×2 at 0.6937 0.6731 0.0908; neighbours 4 O at 1.48–1.59 Å
O ×2 at 0.9073 0.6628 0.0408; neighbours 1 P at 1.49 Å, 1 Li at 1.92 Å, 1 Cr at 2.13 Å
O ×2 at 0.2670 0.9658 0.0559; neighbours 1 P at 1.49 Å, 1 Cr at 2.10 Å
O ×2 at 0.7216 0.9700 0.4385; neighbours 1 P at 1.50 Å, 1 Cr at 2.12 Å
O ×2 at 0.4143 0.6411 0.0310; neighbours 1 P at 1.48 Å, 1 Li at 1.90 Å, 1 Cr at 2.26 Å
O ×2 at 0.5883 0.3565 0.9633; neighbours 1 P at 1.47 Å, 1 Cr at 2.17 Å
O ×2 at 0.1129 0.3349 0.9672; neighbours 1 P at 1.50 Å, 1 Li at 1.90 Å, 1 Cr at 2.10 Å
O ×2 at 0.2668 0.1560 0.8569; neighbours 2 P at 1.58 Å
O ×2 at 0.3011 0.8706 0.8561; neighbours 1 P at 1.48 Å, 1 Cr at 2.03 Å
O ×2 at 0.9096 0.6416 0.8272; neighbours 1 P at 1.47 Å, 1 Cr at 2.04 Å
O ×2 at 0.2227 0.4315 0.8056; neighbours 2 P at 1.59 Å
O ×2 at 0.4936 0.0376 0.7471; neighbours 2 P at 1.56 Å
O ×2 at 0.7565 0.4337 0.6930; neighbours 2 P at 1.59 Å
O ×2 at 0.0788 0.6281 0.6661; neighbours 1 P at 1.50 Å, 1 Li at 1.95 Å, 1 Cr at 2.11 Å
O ×2 at 0.6841 0.8713 0.6371; neighbours 1 P at 1.48 Å, 1 Cr at 2.03 Å
O ×2 at 0.7225 0.1570 0.6387; neighbours 2 P at 1.58 Å
Volume 290.8 Å³ per formula unit, formation energy -1266 kcal/mol

CeOs2B2
Space group Fddd (No. 70), 40 atoms in the conventional cell, origin choice 2
Cell: a = 6.553 Å, b = 9.071 Å, c = 10.024 Å
Ce ×8 at 0.8750 0.8750 0.8750; neighbours 6 B at 2.86–3.05 Å, 10 Os at 3.02–3.65 Å, 4 Ce at 3.76 Å
B ×16 at 0.8750 0.6899 0.3750; neighbours 4 Os at 2.08–2.16 Å, 3 Ce at 2.86–3.05 Å
Os ×16 at 0.3750 0.8750 0.0113; neighbours 4 B at 2.08–2.16 Å, 3 Os at 2.73–2.81 Å, 5 Ce at 3.02–3.65 Å
Volume 74.5 Å³ per formula unit, formation energy -50 kcal/mol

LiSm2IrO6
Space group P2_1/c (No. 14), 20 atoms in the conventional cell
Cell: a = 5.324 Å, b = 5.763 Å, c = 9.175 Å, β = 124.89 °
Li ×2 at 0.5000 0.0000 0.5000; neighbours 6 O at 2.00–2.13 Å
Sm ×4 at 0.2716 0.0780 0.7507; neighbours 9 O at 2.30–3.18 Å
Ir ×2 at 0.0000 0.5000 0.5000; neighbours 6 O at 1.94–1.98 Å
O ×4 at 0.7684 0.2938 0.9445; neighbours 1 Ir at 1.98 Å, 1 Li at 2.13 Å, 3 Sm at 2.34–2.65 Å
O ×4 at 0.1418 0.0334 0.2469; neighbours 1 Ir at 1.94 Å, 1 Li at 2.00 Å, 3 Sm at 2.30–3.18 Å
O ×4 at 0.3562 0.3157 0.5507; neighbours 1 Ir at 1.98 Å, 1 Li at 2.13 Å, 3 Sm at 2.32–2.60 Å
Volume 115.5 Å³ per formula unit, formation energy -594 kcal/mol

MgVC2O6
Space group R-3 (No. 148), 30 atoms in the conventional cell
Cell: a = 4.665 Å, c = 14.973 Å
Mg ×3 at 0.6667 0.3333 0.8333; neighbours 6 O at 2.08 Å
V ×3 at 0.3333 0.6667 0.6667; neighbours 6 O at 2.15 Å
C ×6 at 0.0000 0.0000 0.7514; neighbours 3 O at 1.28 Å
O ×18 at 0.9919 0.2707 0.7513; neighbours 1 C at 1.28 Å, 1 Mg at 2.08 Å, 1 V at 2.15 Å
Volume 94.0 Å³ per formula unit, formation energy -485 kcal/mol

Na3Zn8Ta4P3S15O72
Space group P1 (No. 1), 105 atoms in the conventional cell
Cell: a = 8.441 Å, b = 8.443 Å, c = 22.292 Å, α = 90.42 °, β = 90.04 °, γ = 119.96 °
Na: neighbours 6 to 7 O at 2.34–3.05 Å
Ta: neighbours 6 O at 1.89–2.02 Å
Zn: neighbours 6 O at 1.95–2.18 Å
P: neighbours 4 O at 1.48–1.58 Å
S: neighbours 4 O at 1.43–1.56 Å
O: neighbours 0 to 1 S at 1.43–1.56 Å, 0 to 1 Zn at 1.95–2.18 Å, 0 to 1 Na at 2.34–3.05 Å, 0 to 1 Ta at 1.89–2.02 Å, 0 to 1 P at 1.48–1.58 Å
Volume 1376.3 Å³ per formula unit, formation energy -4714 kcal/mol

LuAuSn
Space group F-43m (No. 216), 12 atoms in the conventional cell
Cell: a = 6.536 Å
Lu ×4 at 0.5000 0.5000 0.5000; neighbours 4 Au at 2.83 Å, 6 Sn at 3.27 Å, 12 Lu at 4.62 Å
Sn ×4 at 0.5000 0.5000 0.0000; neighbours 4 Au at 2.83 Å, 6 Lu at 3.27 Å
Au ×4 at 0.7500 0.7500 0.7500; neighbours 4 Lu at 2.83 Å, 4 Sn at 2.83 Å
Volume 69.8 Å³ per formula unit, formation energy -61 kcal/mol